Relaxed crystal structures (calculated, ±0.03 eV per atom)

Ag2Cr3NbS8
Space group Pm (No. 6), 14 atoms in the conventional cell
Cell: a = 5.959 Å, b = 6.884 Å, c = 7.001 Å, β = 107.01 °
Nb ×1 at 0.9213 0.0000 0.4896; neighbours 6 S at 2.34–2.60 Å
Cr ×2 at 0.4886 0.7491 0.5108; neighbours 6 S at 2.36–2.43 Å
Cr ×1 at 0.9735 0.5000 0.5052; neighbours 6 S at 2.38–2.43 Å
Ag ×1 at 0.1322 0.5000 0.9640; neighbours 4 S at 2.39–2.67 Å
Ag ×1 at 0.1676 0.0000 0.9649; neighbours 4 S at 2.39–2.74 Å
S ×1 at 0.7165 0.5000 0.7099; neighbours 3 Cr at 2.37 Å, 1 Ag at 2.59 Å
S ×1 at 0.7115 0.0000 0.7283; neighbours 1 Nb at 2.36 Å, 2 Cr at 2.43 Å, 1 Ag at 2.74 Å
S ×2 at 0.2173 0.7499 0.7019; neighbours 2 Cr at 2.38–2.41 Å, 1 Nb at 2.60 Å, 2 Ag at 2.60–2.67 Å
S ×2 at 0.7319 0.7428 0.2861; neighbours 1 Nb at 2.34 Å, 2 Cr at 2.43 Å
S ×1 at 0.2470 0.0000 0.3199; neighbours 2 Cr at 2.39 Å, 1 Ag at 2.39 Å, 1 Nb at 2.56 Å
S ×1 at 0.2550 0.5000 0.3208; neighbours 3 Cr at 2.36–2.40 Å, 1 Ag at 2.39 Å
Volume 274.6 Å³ per formula unit, formation energy -10.69 eV per formula unit

---

Li4CrTiO6
Space group Cc (No. 9), 48 atoms in the conventional cell
Cell: a = 4.974 Å, b = 8.626 Å, c = 9.615 Å, β = 99.70 °
Li ×4 at 0.7435 0.2457 0.0011; neighbours 6 O at 1.99–2.18 Å
Li ×4 at 0.0052 0.2485 0.7509; neighbours 6 O at 2.05–2.12 Å
Li ×4 at 0.7394 0.4100 0.4987; neighbours 6 O at 2.04–2.23 Å
Li ×4 at 0.2686 0.4089 0.0019; neighbours 6 O at 2.04–2.29 Å
Ti ×4 at 0.9969 0.4169 0.2470; neighbours 6 O at 1.92–1.98 Å
Cr ×4 at 0.0056 0.0844 0.2521; neighbours 6 O at 1.85–1.97 Å
O ×4 at 0.8926 0.2530 0.3673; neighbours 1 Ti at 1.95 Å, 1 Cr at 1.97 Å, 4 Li at 1.99–2.08 Å
O ×4 at 0.1024 0.2444 0.1346; neighbours 1 Cr at 1.90 Å, 1 Ti at 1.96 Å, 4 Li at 2.02–2.16 Å
O ×4 at 0.8480 0.4242 0.8622; neighbours 1 Cr at 1.85 Å, 1 Ti at 1.98 Å, 4 Li at 2.07–2.29 Å
O ×4 at 0.1454 0.4271 0.6377; neighbours 1 Ti at 1.93 Å, 1 Cr at 1.94 Å, 4 Li at 2.07–2.23 Å
O ×4 at 0.6402 0.4261 0.1350; neighbours 1 Ti at 1.92 Å, 1 Cr at 1.96 Å, 4 Li at 2.04–2.14 Å
O ×4 at 0.3625 0.4311 0.3616; neighbours 1 Cr at 1.90 Å, 1 Ti at 1.97 Å, 4 Li at 2.04–2.18 Å
Volume 101.7 Å³ per formula unit, formation energy -30.66 eV per formula unit

---

HgAsF7
Space group P2_1/c (No. 14), 36 atoms in the conventional cell
Cell: a = 7.037 Å, b = 9.831 Å, c = 7.839 Å, β = 103.40 °
Hg ×4 at 0.7732 0.2463 0.5885; neighbours 6 F at 2.06–2.66 Å
As ×4 at 0.6957 0.5641 0.2993; neighbours 6 F at 1.71–1.74 Å
F ×4 at 0.8461 0.7027 0.3538; neighbours 1 As at 1.72 Å, 1 Hg at 2.66 Å
F ×4 at 0.5756 0.6396 0.1086; neighbours 1 As at 1.71 Å
F ×4 at 0.8115 0.4860 0.4937; neighbours 1 As at 1.73 Å, 1 Hg at 2.50 Å
F ×4 at 0.5559 0.4189 0.2472; neighbours 1 As at 1.73 Å
F ×4 at 0.5302 0.6314 0.4071; neighbours 1 As at 1.72 Å, 1 Hg at 2.46 Å
F ×4 at 0.8631 0.4918 0.1944; neighbours 1 As at 1.74 Å, 1 Hg at 2.52 Å
F ×4 at 0.8189 0.1888 0.3480; neighbours 2 Hg at 2.06–2.08 Å
Volume 131.9 Å³ per formula unit, formation energy -18.41 eV per formula unit

---

SrCoYO4
Space group P1 (No. 1), 28 atoms in the conventional cell
Cell: a = 6.497 Å, b = 7.426 Å, c = 8.304 Å, α = 116.56 °, β = 97.35 °, γ = 106.60 °
Sr ×1 at 0.7135 0.7678 0.1783; neighbours 9 O at 2.36–2.67 Å
Sr ×1 at 0.7138 0.2674 0.1785; neighbours 9 O at 2.36–2.68 Å
Sr ×1 at 0.7138 0.5177 0.6785; neighbours 9 O at 2.36–2.67 Å
Sr ×1 at 0.7139 0.0177 0.6784; neighbours 9 O at 2.36–2.68 Å
Y ×1 at 0.2735 0.2244 0.8129; neighbours 9 O at 2.25–2.72 Å
Y ×1 at 0.2729 0.7303 0.8231; neighbours 9 O at 2.26–2.66 Å
Y ×1 at 0.2727 0.9748 0.3131; neighbours 9 O at 2.26–2.67 Å
Y ×1 at 0.2734 0.4803 0.3240; neighbours 9 O at 2.25–2.73 Å
Co ×1 at 0.9908 0.9976 0.9978; neighbours 6 O at 1.87–2.00 Å
Co ×1 at 0.9904 0.7463 0.4975; neighbours 6 O at 1.87–2.01 Å
Co ×1 at 0.9908 0.4955 0.9976; neighbours 6 O at 1.87–2.01 Å
Co ×1 at 0.9904 0.2465 0.4978; neighbours 6 O at 1.87–2.00 Å
O ×1 at 0.3172 0.6295 0.0789; neighbours 1 Co at 1.94 Å, 1 Sr at 2.36 Å, 4 Y at 2.56–2.73 Å
O ×1 at 0.3174 0.1084 0.0797; neighbours 1 Co at 1.94 Å, 1 Sr at 2.36 Å, 4 Y at 2.55–2.72 Å
O ×1 at 0.3175 0.3695 0.5798; neighbours 1 Co at 1.94 Å, 1 Sr at 2.36 Å, 4 Y at 2.61–2.67 Å
O ×1 at 0.3171 0.8685 0.5788; neighbours 1 Co at 1.94 Å, 1 Sr at 2.36 Å, 4 Y at 2.61–2.66 Å
O ×1 at 0.6527 0.3659 0.9134; neighbours 1 Co at 2.01 Å, 1 Y at 2.25 Å, 4 Sr at 2.63–2.67 Å
O ×1 at 0.6538 0.8740 0.9131; neighbours 1 Co at 2.00 Å, 1 Y at 2.26 Å, 4 Sr at 2.63–2.67 Å
O ×1 at 0.6536 0.1202 0.4138; neighbours 1 Co at 2.00 Å, 1 Y at 2.26 Å, 4 Sr at 2.65 Å
O ×1 at 0.6526 0.6197 0.4129; neighbours 1 Co at 2.01 Å, 1 Y at 2.25 Å, 4 Sr at 2.65 Å
O ×1 at 0.0261 0.3825 0.7566; neighbours 2 Co at 1.87 Å, 2 Y at 2.36–2.38 Å, 2 Sr at 2.61–2.64 Å
O ×1 at 0.0262 0.8871 0.7565; neighbours 2 Co at 1.87 Å, 2 Y at 2.35–2.38 Å, 2 Sr at 2.61–2.64 Å
O ×1 at 0.0261 0.1370 0.2566; neighbours 2 Co at 1.87 Å, 2 Y at 2.36–2.38 Å, 2 Sr at 2.61–2.64 Å
O ×1 at 0.0260 0.6325 0.2564; neighbours 2 Co at 1.87 Å, 2 Y at 2.36–2.38 Å, 2 Sr at 2.61–2.64 Å
O ×1 at 0.0386 0.2645 0.0097; neighbours 2 Co at 1.87 Å, 2 Y at 2.36 Å, 2 Sr at 2.68 Å
O ×1 at 0.0136 0.7551 0.0034; neighbours 2 Co at 1.87 Å, 2 Y at 2.38 Å, 2 Sr at 2.57 Å
O ×1 at 0.0261 0.0079 0.5029; neighbours 2 Co at 1.87 Å, 2 Y at 2.36–2.37 Å, 2 Sr at 2.61–2.64 Å
O ×1 at 0.0256 0.5114 0.5100; neighbours 2 Co at 1.87 Å, 2 Y at 2.36–2.38 Å, 2 Sr at 2.60–2.64 Å
Volume 81.9 Å³ per formula unit, formation energy -19.37 eV per formula unit